## Crystal structures (calculated, ±0.04 eV/atom)

### Ru
Space group P6_3/mmc (No. 194), 2 atoms in the conventional cell
Cell: a = 2.698 Å, c = 4.262 Å
Ru ×2 at 0.3333 0.6667 0.2500; neighbours 12 Ru at 2.64–2.70 Å
Volume 13.4 Å³ per formula unit, formation energy 0.000 eV/atom
Same arrangement of atoms: Gd, Tb, Cs, Rb

### RuS2
Space group Pa-3 (No. 205), 12 atoms in the conventional cell
Cell: a = 5.587 Å
Ru ×4 at 0.0000 0.5000 0.5000; neighbours 6 S at 2.34 Å
S ×8 at 0.3883 0.1117 0.8883; neighbours 1 S at 2.16 Å, 3 Ru at 2.34 Å
Volume 43.6 Å³ per formula unit, formation energy -0.700 eV/atom
Same arrangement of atoms: OsSe2, ZnSe2, ZnS2, CoS2

### RuUS3
Space group Pnma (No. 62), 20 atoms in the conventional cell
Cell: a = 6.897 Å, b = 8.722 Å, c = 5.912 Å
U ×4 at 0.8787 0.2500 0.4306; neighbours 9 S at 2.65–3.63 Å
Ru ×4 at 0.5000 0.0000 0.5000; neighbours 6 S at 2.38–2.45 Å
S ×4 at 0.5450 0.2500 0.6525; neighbours 2 Ru at 2.38 Å, 3 U at 2.65–3.63 Å
S ×8 at 0.8190 0.5539 0.6519; neighbours 2 Ru at 2.42–2.45 Å, 3 U at 2.74–2.98 Å
Volume 88.9 Å³ per formula unit, formation energy -1.279 eV/atom